## Relaxed crystal structures (calculated, from a machine-learned potential, ±0.05 eV/atom)

### MgTa2Te4Br10O
Space group P1 (No. 1), 18 atoms in the conventional cell
Cell: a = 6.992 Å, b = 8.932 Å, c = 9.284 Å, α = 82.72 °, β = 86.84 °, γ = 73.96 °
Mg ×1 at 0.1265 0.2023 0.2951
Ta ×1 at 0.4837 0.3756 0.3687
Ta ×1 at 0.5024 0.6545 0.6464
Te ×1 at 0.9006 0.8301 0.0408
Te ×1 at 0.1039 0.1986 0.9664
Te ×1 at 0.2160 0.9143 0.1477
Te ×1 at 0.8161 0.0991 0.8441
Br ×1 at 0.4790 0.1749 0.1747
Br ×1 at 0.6265 0.5196 0.1716
Br ×1 at 0.1224 0.5078 0.2935
Br ×1 at 0.8150 0.1752 0.4416
Br ×1 at 0.6447 0.7936 0.4364
Br ×1 at 0.3225 0.1874 0.5388
Br ×1 at 0.1598 0.7971 0.5721
Br ×1 at 0.8518 0.4799 0.6992
Br ×1 at 0.3712 0.4903 0.8398
Br ×1 at 0.5270 0.8451 0.8113
O ×1 at 0.4893 0.4976 0.5055
Volume 552.6 Å³ per formula unit, formation energy −0.942 eV/atom

---

### MgTi
Space group Pmmn (No. 59), 8 atoms in the conventional cell, origin choice 2
Cell: a = 2.951 Å, b = 4.883 Å, c = 10.840 Å
Mg ×2 at 0.7500 0.7500 0.0583
Mg ×2 at 0.2500 0.7500 0.7860
Ti ×2 at 0.7500 0.7500 0.5381
Ti ×2 at 0.2500 0.7500 0.3161
Volume 39.0 Å³ per formula unit, formation energy 0.057 eV/atom

---

### Rb2Cu4H5S4O20
Space group P1 (No. 1), 35 atoms in the conventional cell
Cell: a = 6.225 Å, b = 7.765 Å, c = 8.853 Å, α = 66.00 °, β = 88.92 °, γ = 89.64 °
Rb ×1 at 0.5018 0.4976 0.9980
Rb ×1 at 0.9992 0.0070 0.4967
Cu ×1 at 0.7526 0.7480 0.2508
Cu ×1 at 0.2535 0.7525 0.2461
Cu ×1 at 0.2544 0.2411 0.7519
Cu ×1 at 0.7398 0.2379 0.7544
H ×1 at 0.5216 0.9960 0.2088
H ×1 at 0.9931 0.5028 0.2880
H ×1 at 0.9941 0.4899 0.5408
H ×1 at 0.9940 0.5093 0.7147
H ×1 at 0.4972 0.9906 0.7909
S ×1 at 0.5002 0.2976 0.4233
S ×1 at 0.9990 0.2065 0.0722
S ×1 at 0.9986 0.7944 0.9292
S ×1 at 0.5003 0.7063 0.5678
O ×1 at 0.8026 0.7417 0.0434
O ×1 at 0.1949 0.7490 0.0289
O ×1 at 0.4992 0.5010 0.3147
O ×1 at 0.5030 0.1848 0.3274
O ×1 at 0.5182 0.8944 0.1707
O ×1 at 0.9933 0.5979 0.3338
O ×1 at 0.9948 0.3150 0.1723
O ×1 at 0.3014 0.2551 0.5291
O ×1 at 0.0061 0.0022 0.1781
O ×1 at 0.3048 0.7501 0.4669
O ×1 at 0.6945 0.2571 0.5279
O ×1 at 0.9927 0.9972 0.8238
O ×1 at 0.7006 0.7561 0.4546
O ×1 at 0.9876 0.6848 0.8305
O ×1 at 0.9957 0.4187 0.6638
O ×1 at 0.4950 0.0864 0.8344
O ×1 at 0.5125 0.8196 0.6620
O ×1 at 0.5067 0.5048 0.6731
O ×1 at 0.8040 0.2479 0.9690
O ×1 at 0.1930 0.2589 0.9620
Volume 390.9 Å³ per formula unit, formation energy −1.398 eV/atom

---

### MgH4Cl2O10
Space group P-1 (No. 2), 17 atoms in the conventional cell
Cell: a = 5.110 Å, b = 5.346 Å, c = 7.501 Å, α = 70.88 °, β = 70.98 °, γ = 87.89 °
Mg ×1 at 0.0000 0.5000 0.0000
H ×2 at 0.9789 0.3209 0.7104
H ×2 at 0.2852 0.3319 0.7020
Cl ×2 at 0.5908 0.8655 0.7633
O ×2 at 0.8922 0.6006 0.2495
O ×2 at 0.3361 0.8549 0.3165
O ×2 at 0.7042 0.7481 0.9235
O ×2 at 0.2909 0.8266 0.8515
O ×2 at 0.3138 0.2569 0.3852
Volume 182.5 Å³ per formula unit, formation energy −0.797 eV/atom

---

### LiLaTiO4
Space group P4/nmm (No. 129), 14 atoms in the conventional cell, origin choice 2
Cell: a = 3.745 Å, c = 12.087 Å
Li ×2 at 0.7500 0.2500 0.5000
La ×2 at 0.2500 0.2500 0.1194
Ti ×2 at 0.2500 0.2500 0.7044
O ×2 at 0.2500 0.2500 0.9212
O ×2 at 0.2500 0.2500 0.5580
O ×4 at 0.2500 0.7500 0.7426
Volume 84.8 Å³ per formula unit, formation energy −3.329 eV/atom
Same arrangement of atoms: LiNdTiO4, NiLaTiO4

---

### BaTi6O12
Space group C2 (No. 5), 76 atoms in the conventional cell
Cell: a = 14.040 Å, b = 8.867 Å, c = 9.824 Å, β = 132.58 °
Ba ×2 at 0.0000 0.0533 0.0000
Ba ×2 at 0.5000 0.1092 0.0000
Ti ×4 at 0.6469 0.1732 0.4779
Ti ×4 at 0.1465 0.3313 0.4745
Ti ×4 at 0.1444 0.9979 0.4760
Ti ×4 at 0.6630 0.3296 0.8215
Ti ×4 at 0.6619 0.9995 0.8142
Ti ×4 at 0.1621 0.1721 0.8166
O ×4 at 0.3565 0.3276 0.3905
O ×4 at 0.3509 0.0005 0.3933
O ×4 at 0.8506 0.1717 0.3879
O ×4 at 0.4582 0.5018 0.2668
O ×4 at 0.9627 0.6694 0.2688
O ×4 at 0.9628 0.3285 0.2772
O ×4 at 0.2111 0.4992 0.0605
O ×4 at 0.2055 0.1735 0.0575
O ×4 at 0.7016 0.3271 0.0577
O ×4 at 0.8370 0.1721 0.6462
O ×4 at 0.3360 0.9991 0.6406
O ×4 at 0.3392 0.3280 0.6510
Volume 225.1 Å³ per formula unit, formation energy −3.303 eV/atom